Crystal structures (computed, ±0.05 eV per atom)

HfCuSi2
Space group P4/nmm (No. 129), 8 atoms in the conventional cell, origin choice 2
Cell: a = 3.671 Å, c = 8.895 Å
Hf ×2 at 0.7500 0.7500 0.2651; neighbours 8 Si at 2.72–2.78 Å, 4 Cu at 2.99 Å, 4 Hf at 3.67 Å
Cu ×2 at 0.7500 0.2500 0.0000; neighbours 4 Si at 2.40 Å, 4 Cu at 2.60 Å, 4 Hf at 2.99 Å
Si ×2 at 0.2500 0.7500 0.5000; neighbours 4 Si at 2.60 Å, 4 Hf at 2.78 Å
Si ×2 at 0.2500 0.2500 0.1741; neighbours 4 Cu at 2.40 Å, 4 Hf at 2.72 Å
Volume 59.9 Å³ per formula unit, formation energy -1.95 eV per formula unit

---

SmCuIn
Space group P-62m (No. 189), 9 atoms in the conventional cell
Cell: a = 7.353 Å, c = 4.100 Å
Sm ×3 at 0.4140 0.4140 0.5000; neighbours 5 Cu at 3.02–3.04 Å, 6 In at 3.22–3.35 Å, 6 Sm at 3.84–4.10 Å
In ×3 at 0.7519 0.7519 0.0000; neighbours 4 Cu at 2.74–2.82 Å, 2 In at 3.16 Å, 6 Sm at 3.22–3.35 Å
Cu ×2 at 0.6667 0.3333 0.0000; neighbours 3 In at 2.82 Å, 6 Sm at 3.02 Å
Cu ×1 at 0.0000 0.0000 0.5000; neighbours 6 In at 2.74 Å, 3 Sm at 3.04 Å
Volume 64.0 Å³ per formula unit, formation energy -1.51 eV per formula unit

---

Cd2N2Se3O15
Space group P-1 (No. 2), 44 atoms in the conventional cell
Cell: a = 5.263 Å, b = 6.759 Å, c = 17.218 Å, α = 89.05 °, β = 87.41 °, γ = 83.27 °
Cd ×2 at 0.1996 0.2419 0.5717; neighbours 6 O at 2.22–2.53 Å
Cd ×2 at 0.8413 0.2089 0.0641; neighbours 6 O at 2.22–2.42 Å
Se ×2 at 0.7782 0.9545 0.2274; neighbours 4 O at 1.59–1.89 Å
Se ×2 at 0.2921 0.7346 0.5542; neighbours 4 O at 1.64–1.65 Å
Se ×2 at 0.6616 0.7224 0.0734; neighbours 4 O at 1.61–1.70 Å
N ×2 at 0.7648 0.5628 0.6890; neighbours 2 O at 1.35 Å
N ×2 at 0.2749 0.4986 0.2009; neighbours 2 O at 1.36 Å
O ×2 at 0.5640 0.1206 0.2603; neighbours 1 Se at 1.59 Å
O ×2 at 0.1149 0.3975 0.2467; neighbours 2 N at 1.35 Å
O ×2 at 0.8871 0.7757 0.2828; neighbours 1 Se at 1.60 Å, 1 Cd at 2.53 Å
O ×2 at 0.0108 0.9715 0.8354; neighbours 1 Se at 1.63 Å, 1 Cd at 2.22 Å
O ×2 at 0.1930 0.6766 0.4687; neighbours 1 Se at 1.65 Å, 1 Cd at 2.22 Å
O ×2 at 0.8042 0.8833 0.0192; neighbours 1 Se at 1.65 Å, 2 Cd at 2.33–2.38 Å
O ×2 at 0.4143 0.2091 0.4580; neighbours 1 Se at 1.64 Å, 1 Cd at 2.22 Å
O ×2 at 0.6066 0.3203 0.9603; neighbours 1 Se at 1.61 Å, 1 Cd at 2.29 Å
O ×2 at 0.1131 0.9264 0.5918; neighbours 1 Se at 1.64 Å, 1 Cd at 2.25 Å
O ×2 at 0.8635 0.5277 0.0890; neighbours 1 Se at 1.62 Å, 1 Cd at 2.22 Å
O ×2 at 0.2778 0.5407 0.6120; neighbours 1 Se at 1.64 Å, 1 Cd at 2.24 Å
O ×2 at 0.5702 0.8336 0.1598; neighbours 2 Se at 1.70–1.89 Å
O ×2 at 0.6233 0.1271 0.6305; neighbours 1 Cd at 2.52 Å
O ×2 at 0.4056 0.2496 0.1169; neighbours 1 Cd at 2.42 Å
O ×2 at 0.3991 0.5328 0.2661; neighbours 2 N at 1.35 Å
Volume 303.8 Å³ per formula unit, formation energy -5.77 eV per formula unit

---

V2P3O11
Space group P-1 (No. 2), 32 atoms in the conventional cell
Cell: a = 7.098 Å, b = 7.142 Å, c = 8.772 Å, α = 70.54 °, β = 71.33 °, γ = 72.09 °
V ×2 at 0.1088 0.6433 0.0343; neighbours 6 O at 1.75–2.10 Å
V ×2 at 0.3702 0.8874 0.4577; neighbours 6 O at 1.90–2.09 Å
P ×2 at 0.0406 0.9537 0.2555; neighbours 4 O at 1.49–1.59 Å
P ×2 at 0.4552 0.3342 0.2089; neighbours 4 O at 1.51–1.58 Å
P ×2 at 0.3239 0.4508 0.7116; neighbours 4 O at 1.49–1.60 Å
O ×2 at 0.0081 0.1412 0.0990; neighbours 1 P at 1.59 Å, 1 V at 1.75 Å
O ×2 at 0.0521 0.7645 0.2063; neighbours 1 P at 1.52 Å, 1 V at 1.86 Å
O ×2 at 0.1390 0.0193 0.6009; neighbours 1 P at 1.49 Å, 1 V at 1.92 Å
O ×2 at 0.2516 0.3958 0.1656; neighbours 1 P at 1.51 Å, 1 V at 1.94 Å
O ×2 at 0.2387 0.9555 0.2826; neighbours 1 P at 1.50 Å, 1 V at 1.90 Å
O ×2 at 0.1474 0.4673 0.8723; neighbours 1 P at 1.57 Å, 2 V at 2.03–2.10 Å
O ×2 at 0.4628 0.1636 0.3701; neighbours 1 P at 1.53 Å, 2 V at 2.08 Å
O ×2 at 0.2783 0.6265 0.5675; neighbours 1 P at 1.49 Å, 1 V at 1.99 Å
O ×2 at 0.6318 0.2806 0.0669; neighbours 1 P at 1.51 Å, 1 V at 1.93 Å
O ×2 at 0.4846 0.5270 0.2425; neighbours 2 P at 1.58 Å
O ×2 at 0.3786 0.2438 0.6831; neighbours 1 P at 1.49 Å, 1 V at 1.98 Å
Volume 193.5 Å³ per formula unit, formation energy -40.18 eV per formula unit

---

H2BO2
Space group P-1 (No. 2), 40 atoms in the conventional cell
Cell: a = 6.901 Å, b = 7.383 Å, c = 7.653 Å, α = 89.81 °, β = 89.82 °, γ = 64.65 °
B ×2 at 0.0751 0.9240 0.9186; neighbours 2 O at 1.36 Å, 1 B at 1.70 Å
B ×2 at 0.4248 0.0760 0.4168; neighbours 2 O at 1.36 Å, 1 B at 1.72 Å
B ×2 at 0.5840 0.4194 0.5770; neighbours 2 O at 1.37 Å, 1 B at 1.72 Å
B ×2 at 0.9158 0.5803 0.0754; neighbours 2 O at 1.37 Å, 1 B at 1.71 Å
H ×2 at 0.9409 0.5643 0.7031; neighbours 1 O at 0.98 Å
H ×2 at 0.5595 0.4363 0.2050; neighbours 1 O at 0.97 Å
H ×2 at 0.1130 0.8797 0.6644; neighbours 1 O at 0.98 Å
H ×2 at 0.3864 0.1200 0.1624; neighbours 1 O at 0.98 Å
H ×2 at 0.8402 0.1659 0.6187; neighbours 1 O at 0.98 Å
H ×2 at 0.6593 0.8336 0.1170; neighbours 1 O at 0.98 Å
H ×2 at 0.2024 0.2936 0.5625; neighbours 1 O at 0.98 Å
H ×2 at 0.2982 0.7064 0.0641; neighbours 1 O at 0.98 Å
O ×2 at 0.7535 0.2487 0.5221; neighbours 1 H at 0.98 Å, 1 B at 1.37 Å
O ×2 at 0.7460 0.7509 0.0205; neighbours 1 H at 0.98 Å, 1 B at 1.37 Å
O ×2 at 0.5611 0.4451 0.7538; neighbours 1 H at 0.97 Å, 1 B at 1.37 Å
O ×2 at 0.9388 0.5547 0.2523; neighbours 1 H at 0.98 Å, 1 B at 1.37 Å
O ×2 at 0.2522 0.7465 0.9441; neighbours 1 H at 0.98 Å, 1 B at 1.37 Å
O ×2 at 0.2479 0.2535 0.4424; neighbours 1 H at 0.98 Å, 1 B at 1.37 Å
O ×2 at 0.0182 0.9771 0.7489; neighbours 1 H at 0.98 Å, 1 B at 1.36 Å
O ×2 at 0.4813 0.0227 0.2471; neighbours 1 H at 0.98 Å, 1 B at 1.36 Å
Volume 44.1 Å³ per formula unit, formation energy -7.54 eV per formula unit

---

Tb5Si4
Space group Pnma (No. 62), 36 atoms in the conventional cell
Cell: a = 7.393 Å, b = 14.599 Å, c = 7.667 Å
Tb ×8 at 0.6822 0.3777 0.1792; neighbours 6 Si at 2.85–3.02 Å, 10 Tb at 3.39–4.04 Å
Tb ×8 at 0.5268 0.4030 0.6820; neighbours 7 Si at 3.02–3.65 Å, 11 Tb at 3.49–4.47 Å
Tb ×4 at 0.8535 0.2500 0.5104; neighbours 6 Si at 2.91–3.27 Å, 8 Tb at 3.39–3.54 Å
Si ×8 at 0.6460 0.5401 0.9724; neighbours 1 Si at 2.49 Å, 8 Tb at 2.85–3.65 Å
Si ×4 at 0.4773 0.2500 0.3986; neighbours 1 Si at 2.48 Å, 8 Tb at 2.91–3.27 Å
Si ×4 at 0.7375 0.2500 0.8746; neighbours 1 Si at 2.48 Å, 8 Tb at 2.92–3.12 Å
Volume 206.9 Å³ per formula unit, formation energy -7.44 eV per formula unit


K8SrTe6
Space group I-4 (No. 82), 30 atoms in the conventional cell
Cell: a = 13.447 Å, c = 6.152 Å
K ×8 at 0.2263 0.9103 0.5134
K ×8 at 0.2217 0.0878 0.9878
Sr ×2 at 0.5000 0.0000 0.2500
Te ×4 at 0.0000 0.0000 0.7295
Te ×8 at 0.1520 0.6523 0.5181
Volume 556.2 Å³ per formula unit, formation energy -18.59 eV per formula unit

---

Rb3MgH5
Space group P4/ncc (No. 130), 36 atoms in the conventional cell, origin choice 2
Cell: a = 7.769 Å, c = 12.211 Å
Rb ×4 at 0.2500 0.2500 0.4992
Rb ×8 at 0.9290 0.4290 0.7500
Mg ×4 at 0.2500 0.7500 0.5000
H ×4 at 0.2500 0.2500 0.7481
H ×16 at 0.6196 0.3836 0.5922
Volume 184.3 Å³ per formula unit, formation energy -2.58 eV per formula unit

---

Na6In3NbSi4S2O24
Space group P1 (No. 1), 120 atoms in the conventional cell
Cell: a = 8.988 Å, b = 8.989 Å, c = 22.045 Å, α = 89.43 °, β = 89.34 °, γ = 60.06 °
Na: neighbours 6 to 8 O at 2.27–3.05 Å
Nb: neighbours 6 O at 1.88–2.27 Å
In: neighbours 6 O at 1.99–2.61 Å
Si: neighbours 4 O at 1.58–1.69 Å
S: neighbours 4 O at 1.44–1.50 Å
O: neighbours 0 to 1 Si at 1.58–1.69 Å, 0 to 1 In at 1.99–2.61 Å, 0 to 3 Na at 2.27–3.05 Å, 0 to 1 S at 1.44–1.50 Å, 0 to 1 Nb at 1.88–2.27 Å
Volume 514.4 Å³ per formula unit, formation energy -95.06 eV per formula unit

---

Na6FeS4
Space group P6_3mc (No. 186), 22 atoms in the conventional cell
Cell: a = 8.890 Å, c = 6.869 Å
Na ×6 at 0.8534 0.7068 0.0396
Na ×6 at 0.4682 0.9365 0.8691
Fe ×2 at 0.3333 0.6667 0.2515
S ×6 at 0.1871 0.3742 0.1440
S ×2 at 0.6667 0.3333 0.0974
Volume 235.1 Å³ per formula unit, formation energy -12.77 eV per formula unit

---

KScB4H16
Space group P2_1 (No. 4), 88 atoms in the conventional cell
Cell: a = 8.503 Å, b = 10.411 Å, c = 10.084 Å, β = 91.73 °
K ×2 at 0.6083 0.4567 0.4620
K ×2 at 0.8888 0.5459 0.0350
Sc ×2 at 0.1150 0.4490 0.4908
Sc ×2 at 0.3852 0.5510 0.0095
B ×2 at 0.3040 0.2886 0.4899
B ×2 at 0.1948 0.7105 0.0034
B ×2 at 0.7624 0.1387 0.5560
B ×2 at 0.7352 0.8619 0.9384
B ×2 at 0.9919 0.4574 0.6895
B ×2 at 0.5719 0.5980 0.1746
B ×2 at 0.5113 0.5361 0.8124
B ×2 at 0.9260 0.4085 0.3257
H ×2 at 0.1720 0.2414 0.4921
H ×2 at 0.3267 0.7580 0.0011
H ×2 at 0.4092 0.2126 0.4897
H ×2 at 0.0893 0.7862 0.9998
H ×2 at 0.3055 0.3573 0.3903
H ×2 at 0.1849 0.6352 0.9088
H ×2 at 0.1923 0.6447 0.1051
H ×2 at 0.3157 0.3610 0.5868
H ×2 at 0.8980 0.1492 0.5175
H ×2 at 0.5987 0.8512 0.9745
H ×2 at 0.7054 0.2388 0.5858
H ×2 at 0.7913 0.7623 0.9058
H ×2 at 0.6905 0.0812 0.4658
H ×2 at 0.7295 0.9395 0.8462
H ×2 at 0.8064 0.9159 0.0314
H ×2 at 0.7708 0.0643 0.6509
H ×2 at 0.9262 0.4601 0.7922
H ×2 at 0.6721 0.6259 0.2552
H ×2 at 0.5792 0.5296 0.7110
H ×2 at 0.8243 0.3831 0.2455
H ×2 at 0.1254 0.5038 0.6945
H ×2 at 0.4385 0.6145 0.2134
H ×2 at 0.3784 0.4886 0.8077
H ×2 at 0.0585 0.3939 0.2844
H ×2 at 0.0063 0.3471 0.6472
H ×2 at 0.5832 0.6630 0.0738
H ×2 at 0.4952 0.6478 0.8502
H ×2 at 0.9166 0.3395 0.4238
H ×2 at 0.9208 0.5182 0.6010
H ×2 at 0.5798 0.4847 0.1390
H ×2 at 0.5813 0.4789 0.9040
H ×2 at 0.9184 0.5202 0.3659
Volume 223.1 Å³ per formula unit, formation energy -6.65 eV per formula unit

---

MgFe4P12O36
Space group P1 (No. 1), 53 atoms in the conventional cell
Cell: a = 8.511 Å, b = 8.542 Å, c = 8.636 Å, α = 89.04 °, β = 89.53 °, γ = 89.16 °
Mg ×1 at 0.7833 0.5258 0.3493
Fe ×1 at 0.8736 0.3551 0.6648
Fe ×1 at 0.6051 0.6663 0.1235
Fe ×1 at 0.3809 0.1374 0.3542
Fe ×1 at 0.1333 0.8541 0.8554
P ×1 at 0.6901 0.0227 0.1764
P ×1 at 0.6758 0.7198 0.5455
P ×1 at 0.8149 0.3167 0.0596
P ×1 at 0.8199 0.9869 0.6930
P ×1 at 0.0501 0.3076 0.3090
P ×1 at 0.1821 0.4860 0.8082
P ×1 at 0.2149 0.8076 0.4544
P ×1 at 0.2978 0.1905 0.9504
P ×1 at 0.3196 0.5111 0.3088
P ×1 at 0.4599 0.6740 0.8101
P ×1 at 0.5399 0.1781 0.6940
P ×1 at 0.9691 0.8229 0.2058
O ×1 at 0.6371 0.3126 0.6449
O ×1 at 0.9735 0.2684 0.1492
O ×1 at 0.9055 0.1196 0.6244
O ×1 at 0.9211 0.3612 0.4147
O ×1 at 0.0504 0.8001 0.3683
O ×1 at 0.1017 0.6235 0.8791
O ×1 at 0.0845 0.8629 0.0837
O ×1 at 0.1058 0.4093 0.6766
O ×1 at 0.1504 0.1771 0.3662
O ×1 at 0.1486 0.4568 0.2606
O ×1 at 0.1768 0.8343 0.6194
O ×1 at 0.1928 0.0785 0.8727
O ×1 at 0.2201 0.3618 0.9425
O ×1 at 0.2786 0.6313 0.4420
O ×1 at 0.3240 0.9118 0.3672
O ×1 at 0.3447 0.1630 0.1138
O ×1 at 0.3540 0.5358 0.7521
O ×1 at 0.3608 0.8007 0.8780
O ×1 at 0.3881 0.5932 0.1724
O ×1 at 0.4256 0.1172 0.5806
O ×1 at 0.4064 0.3739 0.3765
O ×1 at 0.4533 0.2175 0.8514
O ×1 at 0.5266 0.7402 0.6492
O ×1 at 0.8685 0.6816 0.1889
O ×1 at 0.5940 0.6102 0.8999
O ×1 at 0.6046 0.0979 0.3077
O ×1 at 0.9020 0.8887 0.8130
O ×1 at 0.6519 0.0385 0.7578
O ×1 at 0.6213 0.6979 0.3824
O ×1 at 0.7155 0.4210 0.1604
O ×1 at 0.7346 0.1517 0.0504
O ×1 at 0.7640 0.8788 0.5538
O ×1 at 0.7868 0.5883 0.5856
O ×1 at 0.8563 0.3683 0.9026
O ×1 at 0.8578 0.9698 0.2412
O ×1 at 0.6164 0.8955 0.0914
Volume 627.7 Å³ per formula unit, formation energy -124.12 eV per formula unit